# Crystal structure (calculated, from a machine-learned potential, ±0.05 eV/atom)

C3H8N6O4S
Space group C2/c (No. 15), 176 atoms in the conventional cell
Cell: a = 18.344 Å, b = 8.677 Å, c = 12.579 Å, β = 130.62 °
H ×8 at 0.7799 0.5882 0.2323; neighbours 1 N at 1.03 Å
H ×8 at 0.9353 0.8802 0.0065; neighbours 1 N at 1.02 Å
H ×8 at 0.0485 0.2281 0.4323; neighbours 1 N at 1.01 Å
H ×8 at 0.8886 0.9445 0.0833; neighbours 1 N at 1.02 Å
H ×8 at 0.1397 0.3041 0.3808; neighbours 1 N at 1.05 Å
H ×8 at 0.0079 0.3594 0.4884; neighbours 1 N at 1.02 Å
H ×8 at 0.7078 0.8901 0.2858; neighbours 1 N at 1.03 Å
H ×8 at 0.8360 0.7744 0.1595; neighbours 1 N at 1.06 Å
C ×8 at 0.8441 0.5346 0.1519; neighbours 3 N at 1.30–1.35 Å
C ×8 at 0.0799 0.4540 0.4337; neighbours 3 N at 1.31–1.36 Å
C ×8 at 0.9008 0.7106 0.0771; neighbours 3 N at 1.30–1.37 Å
S ×8 at 0.6572 0.5723 0.2768; neighbours 4 O at 1.46–1.49 Å
N ×8 at 0.0467 0.3377 0.4580; neighbours 2 H at 1.01 Å, 1 C at 1.31 Å
N ×8 at 0.9095 0.8542 0.0561; neighbours 2 H at 1.02 Å, 1 C at 1.30 Å
N ×8 at 0.6958 0.0033 0.2950; neighbours 2 H at 1.03 Å, 1 C at 1.30 Å
N ×8 at 0.9348 0.5977 0.0475; neighbours 2 C at 1.33 Å
N ×8 at 0.8596 0.6808 0.1349; neighbours 1 H at 1.06 Å, 2 C at 1.35–1.37 Å
N ×8 at 0.1265 0.4208 0.3853; neighbours 1 H at 1.05 Å, 2 C at 1.35–1.36 Å
O ×8 at 0.7945 0.9206 0.1785; neighbours 1 S at 1.48 Å
O ×8 at 0.0641 0.0644 0.1352; neighbours 1 S at 1.46 Å
O ×8 at 0.7204 0.6860 0.2844; neighbours 1 S at 1.48 Å
O ×8 at 0.1434 0.1194 0.3769; neighbours 1 S at 1.49 Å
Volume 190.0 Å³ per formula unit, formation energy -0.546 eV/atom

# Crystal structures

NaTi2H4SiO9
Space group P4_2/mcm (No. 132), 68 atoms in the conventional cell
Cell: a = 7.853 Å, c = 12.354 Å
Na ×4 at 0.0000 0.5000 0.0000
Ti ×8 at 0.3510 0.6490 0.3526
Si ×4 at 0.0000 0.5000 0.2500
H ×8 at 0.2938 0.7062 0.0613
H ×8 at 0.8897 0.1103 0.5299
O ×16 at 0.1204 0.6137 0.3284
O ×8 at 0.4017 0.5983 0.1701
O ×4 at 0.3538 0.6462 0.5000
O ×4 at 0.2393 0.7607 0.0000
O ×4 at 0.0000 0.0000 0.2988
Volume 190.4 Å³ per formula unit, formation energy -2.006 eV/atom

CeZr9O20
Space group P1 (No. 1), 30 atoms in the conventional cell
Cell: a = 6.318 Å, b = 7.274 Å, c = 8.065 Å, α = 77.18 °, β = 75.21 °, γ = 72.41 °
Ce ×1 at 0.2007 0.3008 0.6001
Zr ×1 at 0.3996 0.6035 0.1987
Zr ×1 at 0.1989 0.8012 0.5969
Zr ×1 at 0.6022 0.8955 0.8013
Zr ×1 at 0.4031 0.0991 0.1957
Zr ×1 at 0.7955 0.7017 0.4002
Zr ×1 at 0.6004 0.3987 0.8028
Zr ×1 at 0.8032 0.1971 0.3986
Zr ×1 at 0.9975 0.9996 0.0025
Zr ×1 at 0.9995 0.5021 0.0027
O ×1 at 0.3769 0.9174 0.0429
O ×1 at 0.0791 0.7172 0.1360
O ×1 at 0.2231 0.9770 0.7627
O ×1 at 0.3227 0.3800 0.0578
O ×1 at 0.0238 0.1811 0.1587
O ×1 at 0.1234 0.5976 0.4505
O ×1 at 0.7248 0.9816 0.2598
O ×1 at 0.4316 0.7775 0.3595
O ×1 at 0.2763 0.5223 0.7442
O ×1 at 0.8738 0.9182 0.5435
O ×1 at 0.5779 0.7185 0.6408
O ×1 at 0.4819 0.3174 0.3352
O ×1 at 0.1756 0.1060 0.4353
O ×1 at 0.7795 0.5184 0.2394
O ×1 at 0.5375 0.1794 0.6638
O ×1 at 0.8180 0.3871 0.5555
O ×1 at 0.6165 0.5863 0.9588
O ×1 at 0.9204 0.7812 0.8591
O ×1 at 0.9611 0.3202 0.8510
O ×1 at 0.6753 0.1163 0.9460
Volume 337.4 Å³ per formula unit, formation energy -3.767 eV/atom

Li3Co2Mn2O8
Space group P-1 (No. 2), 15 atoms in the conventional cell
Cell: a = 5.657 Å, b = 5.658 Å, c = 5.782 Å, α = 89.98 °, β = 61.47 °, γ = 60.03 °
Li ×1 at 0.0000 0.5000 0.0000
Li ×1 at 0.0000 0.5000 0.5000
Li ×1 at 0.5000 0.0000 0.5000
Mn ×1 at 0.5000 0.5000 0.0000
Mn ×1 at 0.5000 0.0000 0.0000
Co ×1 at 0.0000 0.0000 0.5000
Co ×1 at 0.0000 0.0000 0.0000
O ×2 at 0.9590 0.7827 0.7817
O ×2 at 0.5070 0.7488 0.2162
O ×2 at 0.9665 0.2575 0.7800
O ×2 at 0.4750 0.7651 0.7876
Volume 133.8 Å³ per formula unit, formation energy -1.861 eV/atom